# Crystal structures (calculated, ±0.05 eV/atom)

### NiH6C2O6
Space group P2_1/c (No. 14), 60 atoms in the conventional cell
Cell: a = 8.535 Å, b = 6.932 Å, c = 9.245 Å, β = 97.97 °
Ni ×2 at 0.0000 0.5000 0.5000; neighbours 6 O at 2.03–2.11 Å
Ni ×2 at 0.5000 0.5000 0.0000; neighbours 6 O at 2.03–2.08 Å
H ×4 at 0.1749 0.9687 0.6156; neighbours 1 C at 1.10 Å
H ×4 at 0.5820 0.7846 0.7709; neighbours 1 C at 1.09 Å
H ×4 at 0.2838 0.6156 0.4838; neighbours 1 O at 0.98 Å
H ×4 at 0.2620 0.1042 0.9461; neighbours 1 O at 0.98 Å
H ×4 at 0.1987 0.8953 0.2331; neighbours 1 O at 0.97 Å
H ×4 at 0.0303 0.6591 0.7698; neighbours 1 O at 0.98 Å
C ×4 at 0.1767 0.1126 0.5669; neighbours 1 H at 1.10 Å, 2 O at 1.26 Å
C ×4 at 0.4697 0.7799 0.2239; neighbours 1 H at 1.09 Å, 2 O at 1.26 Å
O ×4 at 0.2153 0.9762 0.9246; neighbours 2 H at 0.98 Å, 1 Ni at 2.06 Å
O ×4 at 0.0903 0.6310 0.6895; neighbours 2 H at 0.97 Å, 1 Ni at 2.03 Å
O ×4 at 0.0651 0.2248 0.5843; neighbours 1 C at 1.26 Å, 1 Ni at 2.11 Å
O ×4 at 0.2908 0.3447 0.9990; neighbours 1 C at 1.26 Å, 1 Ni at 2.08 Å
O ×4 at 0.4123 0.7310 0.0964; neighbours 1 C at 1.26 Å, 1 Ni at 2.03 Å
O ×4 at 0.4042 0.6021 0.7993; neighbours 1 C at 1.26 Å, 1 Ni at 2.05 Å
Volume 135.4 Å³ per formula unit, formation energy -1.098 eV/atom

### Sr2FeTiO6
Space group P4/mmm (No. 123), 10 atoms in the conventional cell
Cell: a = 3.869 Å, c = 7.654 Å
Sr ×2 at 0.0000 0.0000 0.2557; neighbours 12 O at 2.69–2.75 Å
Ti ×1 at 0.5000 0.5000 0.0000; neighbours 6 O at 1.93 Å
Fe ×1 at 0.5000 0.5000 0.5000; neighbours 6 O at 1.88–1.93 Å
O ×2 at 0.5000 0.5000 0.2541; neighbours 1 Fe at 1.88 Å, 1 Ti at 1.94 Å, 4 Sr at 2.74 Å
O ×2 at 0.5000 0.0000 0.0000; neighbours 2 Ti at 1.93 Å, 4 Sr at 2.75 Å
O ×2 at 0.5000 0.0000 0.5000; neighbours 2 Fe at 1.93 Å, 4 Sr at 2.69 Å
Volume 114.6 Å³ per formula unit, formation energy -2.854 eV/atom

### NaNi4LaO12
Space group Pm (No. 6), 18 atoms in the conventional cell
Cell: a = 5.145 Å, b = 7.240 Å, c = 5.226 Å, β = 90.40 °
Na ×1 at 0.0396 0.0000 0.0118; neighbours 11 O at 2.21–2.93 Å
La ×1 at 0.4775 0.5000 0.5031; neighbours 12 O at 2.43–2.77 Å
Ni ×2 at 0.9890 0.2368 0.4775; neighbours 6 O at 1.83–1.96 Å
Ni ×2 at 0.5054 0.7558 0.0107; neighbours 6 O at 1.85–1.93 Å
O ×2 at 0.7311 0.2626 0.7277; neighbours 2 Ni at 1.88 Å, 1 La at 2.45 Å, 1 Na at 2.88 Å
O ×2 at 0.2978 0.2067 0.2970; neighbours 2 Ni at 1.86 Å, 1 Na at 2.49 Å, 1 La at 2.55 Å
O ×2 at 0.2437 0.2088 0.7556; neighbours 2 Ni at 1.91–1.96 Å, 1 Na at 2.28 Å, 1 La at 2.77 Å
O ×2 at 0.7830 0.3205 0.2133; neighbours 2 Ni at 1.84–1.86 Å, 1 La at 2.55 Å, 1 Na at 2.87 Å
O ×1 at 0.8701 0.0000 0.4366; neighbours 2 Ni at 1.83 Å, 1 Na at 2.39 Å
O ×1 at 0.0091 0.5000 0.5606; neighbours 2 Ni at 1.96 Å, 2 La at 2.43–2.75 Å
O ×1 at 0.6094 0.0000 0.0201; neighbours 2 Ni at 1.85 Å, 2 Na at 2.21–2.93 Å
O ×1 at 0.4002 0.5000 0.9993; neighbours 2 Ni at 1.93 Å, 2 La at 2.63–2.66 Å
Volume 194.7 Å³ per formula unit, formation energy -0.755 eV/atom

### Ca2ScNbO6
Space group P2_1/c (No. 14), 20 atoms in the conventional cell
Cell: a = 5.470 Å, b = 5.639 Å, c = 9.548 Å, β = 124.94 °
Ca ×4 at 0.2362 0.4491 0.7487; neighbours 8 O at 2.32–2.79 Å
Sc ×2 at 0.0000 0.0000 0.5000; neighbours 6 O at 2.09 Å
Nb ×2 at 0.5000 0.0000 0.0000; neighbours 6 O at 1.98 Å
O ×4 at 0.3536 0.0332 0.7572; neighbours 1 Nb at 1.98 Å, 1 Sc at 2.09 Å, 2 Ca at 2.32–2.42 Å
O ×4 at 0.8404 0.6964 0.5488; neighbours 1 Nb at 1.98 Å, 1 Sc at 2.09 Å, 3 Ca at 2.35–2.75 Å
O ×4 at 0.7468 0.2107 0.5531; neighbours 1 Nb at 1.99 Å, 1 Sc at 2.10 Å, 3 Ca at 2.36–2.79 Å
Volume 120.7 Å³ per formula unit, formation energy -3.471 eV/atom

### Tm2Au2Sn
Space group P4/mbm (No. 127), 10 atoms in the conventional cell
Cell: a = 7.697 Å, c = 3.727 Å
Tm ×4 at 0.8307 0.3307 0.0000; neighbours 6 Au at 2.89–2.97 Å, 4 Sn at 3.41 Å, 7 Tm at 3.69–4.04 Å
Sn ×2 at 0.0000 0.0000 0.5000; neighbours 4 Au at 3.03 Å, 8 Tm at 3.41 Å
Au ×4 at 0.6282 0.1282 0.5000; neighbours 1 Au at 2.79 Å, 6 Tm at 2.89–2.97 Å, 2 Sn at 3.03 Å
Volume 110.4 Å³ per formula unit, formation energy -0.865 eV/atom

### K2NaInP2
Space group Ibam (No. 72), 24 atoms in the conventional cell
Cell: a = 6.576 Å, b = 14.800 Å, c = 6.567 Å
K ×8 at 0.2384 0.1768 0.5000; neighbours 5 P at 3.31–3.62 Å, 2 Na at 3.46 Å, 2 In at 3.54 Å, 8 K at 3.94–4.76 Å
Na ×4 at 0.5000 0.5000 0.7500; neighbours 4 P at 2.89 Å, 2 Na at 3.28 Å, 2 In at 3.29 Å, 4 K at 3.46 Å
In ×4 at 0.5000 0.0000 0.7500; neighbours 4 P at 2.63 Å, 2 In at 3.28 Å, 2 Na at 3.29 Å, 4 K at 3.54 Å
P ×8 at 0.2164 0.4002 0.5000; neighbours 2 In at 2.63 Å, 2 Na at 2.89 Å, 5 K at 3.31–3.62 Å
Volume 159.8 Å³ per formula unit, formation energy -0.530 eV/atom

### HoLuCd2
Space group Fm-3m (No. 225), 16 atoms in the conventional cell
Cell: a = 7.310 Å
Ho ×4 at 0.5000 0.5000 0.5000; neighbours 8 Cd at 3.17 Å, 6 Lu at 3.66 Å
Lu ×4 at 0.5000 0.0000 0.5000; neighbours 8 Cd at 3.17 Å, 6 Ho at 3.66 Å
Cd ×8 at 0.2500 0.2500 0.7500; neighbours 4 Lu at 3.17 Å, 4 Ho at 3.17 Å
Volume 97.7 Å³ per formula unit, formation energy -0.347 eV/atom

### Li2Bi5B3O13
Space group P-1 (No. 2), 46 atoms in the conventional cell
Cell: a = 3.867 Å, b = 10.675 Å, c = 15.583 Å, α = 75.64 °, β = 86.09 °, γ = 85.82 °
Li ×2 at 0.7509 0.1847 0.2637; neighbours 4 O at 1.93–2.10 Å
Li ×2 at 0.0426 0.3681 0.0832; neighbours 3 O at 1.83–1.90 Å
Bi ×2 at 0.7690 0.1318 0.0351; neighbours 6 O at 2.08–2.69 Å
Bi ×2 at 0.7238 0.0620 0.6062; neighbours 5 O at 2.08–2.82 Å
Bi ×2 at 0.1990 0.1878 0.8062; neighbours 7 O at 2.18–2.92 Å
Bi ×2 at 0.2303 0.3604 0.5676; neighbours 6 O at 2.11–2.55 Å
Bi ×2 at 0.2210 0.4752 0.2871; neighbours 6 O at 2.10–2.76 Å
B ×2 at 0.2033 0.0761 0.1883; neighbours 3 O at 1.37 Å
B ×2 at 0.9197 0.2055 0.4051; neighbours 3 O at 1.35–1.41 Å
B ×2 at 0.1843 0.6138 0.1001; neighbours 3 O at 1.36–1.42 Å
O ×2 at 0.0374 0.1933 0.1497; neighbours 1 B at 1.38 Å, 2 Li at 1.90–2.01 Å, 1 Bi at 2.37 Å
O ×2 at 0.8589 0.0819 0.3933; neighbours 1 B at 1.41 Å, 1 Li at 2.10 Å, 2 Bi at 2.14–2.82 Å
O ×2 at 0.4066 0.0646 0.2586; neighbours 1 B at 1.37 Å, 1 Li at 1.93 Å, 1 Bi at 2.25 Å
O ×2 at 0.8359 0.0257 0.8495; neighbours 1 B at 1.38 Å, 3 Bi at 2.25–2.92 Å
O ×2 at 0.9711 0.1806 0.6673; neighbours 3 Bi at 2.08–2.41 Å
O ×2 at 0.9992 0.2163 0.4862; neighbours 1 B at 1.35 Å, 2 Bi at 2.41–2.47 Å
O ×2 at 0.8770 0.3055 0.3312; neighbours 1 B at 1.37 Å, 1 Li at 1.96 Å, 1 Bi at 2.26 Å
O ×2 at 0.2246 0.1228 0.9576; neighbours 4 Bi at 2.08–2.69 Å
O ×2 at 0.0876 0.4936 0.1424; neighbours 1 B at 1.36 Å, 1 Li at 1.83 Å, 1 Bi at 2.31 Å
O ×2 at 0.2225 0.6548 0.0098; neighbours 1 B at 1.37 Å, 1 Li at 1.90 Å, 1 Bi at 2.21 Å
O ×2 at 0.7539 0.3008 0.8468; neighbours 1 B at 1.42 Å, 3 Bi at 2.18–2.76 Å
O ×2 at 0.2215 0.4015 0.7038; neighbours 4 Bi at 2.10–2.64 Å
O ×2 at 0.2259 0.5191 0.4296; neighbours 4 Bi at 2.11–2.55 Å
Volume 310.4 Å³ per formula unit, formation energy -1.812 eV/atom

# Crystal structure (±0.7 kcal/mol per atom)

CaFe6O4F8
Space group P1 (No. 1), 19 atoms in the conventional cell
Cell: a = 6.000 Å, b = 6.283 Å, c = 8.010 Å, α = 102.77 °, β = 100.59 °, γ = 117.50 °
Ca ×1 at 0.5217 0.0856 0.1123; neighbours 4 F at 2.23–2.36 Å, 3 O at 2.30–2.51 Å
Fe ×1 at 0.4509 0.4423 0.8112; neighbours 3 O at 1.83–1.89 Å, 1 F at 1.94 Å
Fe ×1 at 0.9137 0.6220 0.6263; neighbours 1 O at 1.92 Å, 5 F at 1.94–2.31 Å
Fe ×1 at 0.0791 0.2811 0.3825; neighbours 1 O at 1.94 Å, 4 F at 1.94–2.36 Å
Fe ×1 at 0.5926 0.6558 0.2034; neighbours 3 O at 1.98–2.11 Å, 2 F at 2.04–2.18 Å
Fe ×1 at 0.5588 0.0086 0.5411; neighbours 2 O at 1.97–2.03 Å, 3 F at 1.98–2.18 Å
Fe ×1 at 0.9886 0.0307 0.9696; neighbours 4 F at 1.92–2.06 Å, 2 O at 1.94–2.00 Å
O ×1 at 0.7219 0.0140 0.3487; neighbours 3 Fe at 1.94–1.98 Å, 1 Ca at 2.30 Å
O ×1 at 0.6148 0.3576 0.6605; neighbours 3 Fe at 1.83–2.03 Å
O ×1 at 0.6550 0.7786 0.9829; neighbours 3 Fe at 1.89–2.11 Å, 1 Ca at 2.51 Å
O ×1 at 0.3491 0.3050 0.9898; neighbours 3 Fe at 1.88–2.09 Å, 1 Ca at 2.34 Å
F ×1 at 0.2407 0.8939 0.6188; neighbours 2 Fe at 1.94–1.98 Å
F ×1 at 0.3796 0.6002 0.3976; neighbours 3 Fe at 1.94–2.18 Å
F ×1 at 0.1847 0.0682 0.2246; neighbours 2 Fe at 2.03–2.06 Å, 1 Ca at 2.33 Å
F ×1 at 0.1101 0.7896 0.9082; neighbours 2 Fe at 1.97–2.10 Å, 1 Ca at 2.27 Å
F ×1 at 0.1525 0.4288 0.6541; neighbours 3 Fe at 1.94–2.28 Å
F ×1 at 0.9282 0.2886 0.0915; neighbours 2 Fe at 1.92–2.36 Å, 1 Ca at 2.23 Å
F ×1 at 0.7513 0.4938 0.3416; neighbours 2 Fe at 2.04–2.11 Å, 1 Ca at 2.36 Å
F ×1 at 0.8192 0.9387 0.7104; neighbours 3 Fe at 1.96–2.31 Å
Volume 246.5 Å³ per formula unit, formation energy -996 kcal/mol